## Polymorphs of KN3 (calculated, ±0.6 kcal/mol)

a) P-1, 99.0 Å³ per formula unit, relative energy 71.5 kcal/mol; a = 3.763 Å, b = 4.256 Å, c = 6.218 Å, α = 96.0 °, β = 90.7 °, γ = 90.0 °
   K (0.500, 0.500, 0.000): 6 N at 2.84–3.09 Å
   N (0.498, 0.113, 0.551): 1 N at 1.09 Å, 1 K at 3.09 Å
   N (0.000, 0.000, 0.000): 4 K at 2.84 Å

b) I4/mcm, 63.5 Å³ per formula unit, relative energy 0.0 kcal/mol; a = 6.038 Å, c = 6.969 Å
   K (0.500, 0.500, 0.750): 16 N at 2.92–3.49 Å
   N (0.000, 0.500, 0.000): 2 N at 1.18 Å, 8 K at 3.49 Å
   N (0.638, 0.138, 0.000): 1 N at 1.18 Å, 4 K at 2.92 Å

* * *

## Reaction energies between solids at 0 K

2 K3N + 3 BeCl2 ⟶ 6 KCl + Be3N2
Formation energies (eV): K3N 1.928; BeCl2 -5.191; KCl -4.528; Be3N2 -6.229.
ΔE = 6×(-4.528) + 1×(-6.229) − 2×(1.928) − 3×(-5.191) ≈ -21.68 ± 0.6 eV

4 ScI3 + 3 ZrTe2 ⟶ 2 Sc2Te3 + 3 ZrI4
Formation energies (eV): ScI3 -5.196; ZrTe2 -3.079; Sc2Te3 -7.156; ZrI4 -5.165.
ΔE = 2×(-7.156) + 3×(-5.165) − 4×(-5.196) − 3×(-3.079) ≈ 0.21 ± 0.8 eV

4 ScN + 3 ZrF4 ⟶ 4 ScF3 + Zr3N4
Formation energies (eV): ScN -4.27; ZrF4 -19.89; ScF3 -17.13; Zr3N4 -11.78.
ΔE = 4×(-17.13) + 1×(-11.78) − 4×(-4.27) − 3×(-19.89) = -3.55 ± 0.8 eV

2 BaSe + HfI4 ⟶ 2 BaI2 + HfSe2
Formation energies (eV): BaSe -4.79; HfI4 -5.14; BaI2 -6.32; HfSe2 -4.61.
ΔE = 2×(-6.32) + 1×(-4.61) − 2×(-4.79) − 1×(-5.14) = -2.53 ± 0.3 eV

4 LuN + 3 HfO2 ⟶ 2 Lu2O3 + Hf3N4
Formation energies (eV): LuN -4.007; HfO2 -11.631; Lu2O3 -19.872; Hf3N4 -12.344.
ΔE = 2×(-19.872) + 1×(-12.344) − 4×(-4.007) − 3×(-11.631) ≈ -1.17 ± 0.6 eV

2 Y2Te3 + 3 HfBr4 ⟶ 4 YBr3 + 3 HfTe2
Formation energies (eV): Y2Te3 -8.41; HfBr4 -7.34; YBr3 -8.64; HfTe2 -2.97.
ΔE = 4×(-8.64) + 3×(-2.97) − 2×(-8.41) − 3×(-7.34) = -4.63 ± 0.8 eV

2 AgI + CaSe ⟶ Ag2Se + CaI2
Formation energies (eV): AgI -0.646; CaSe -4.628; Ag2Se -0.429; CaI2 -5.569.
ΔE = 1×(-0.429) + 1×(-5.569) − 2×(-0.646) − 1×(-4.628) ≈ -0.08 ± 0.18 eV

2 NaCl + CdS ⟶ Na2S + CdCl2
Formation energies (eV): NaCl -4.28; CdS -1.60; Na2S -3.85; CdCl2 -4.09.
ΔE = 1×(-3.85) + 1×(-4.09) − 2×(-4.28) − 1×(-1.60) = 2.22 ± 0.14 eV

* * *

2 K3N + Y2Te3 = 3 K2Te + 2 YN
Formation energies (eV): K3N 1.928; Y2Te3 -8.413; K2Te -3.557; YN -3.855.
ΔE = 3×(-3.557) + 2×(-3.855) − 2×(1.928) − 1×(-8.413) ≈ -13.82 ± 0.4 eV

2 Na3N + 3 ZnS = 3 Na2S + Zn3N2
Formation energies (eV): Na3N 0.818; ZnS -2.093; Na2S -3.852; Zn3N2 -0.239.
ΔE = 3×(-3.852) + 1×(-0.239) − 2×(0.818) − 3×(-2.093) ≈ -7.15 ± 0.5 eV

* * *

## Polymorphs of KN (±7 meV/atom)

a) Fm-3m, 47.2 Å³ per formula unit, energy above the lowest 0 meV/atom; a = 5.736 Å
   K (0.000, 0.500, 0.500): 6 N at 2.87 Å
   N (0.500, 0.000, 0.000): 6 K at 2.87 Å

b) Fm-3m, 47.1 Å³ per formula unit, energy above the lowest 0 meV/atom; a = 5.731 Å
   K (0.000, 0.000, 0.000): 6 N at 2.87 Å
   N (0.000, 0.500, 0.000): 6 K at 2.87 Å

* * *

## Coordination of K by N alone, 344 crystal sites

| neighbours | share |
| --- | --- |
| 3 | 6% |
| 4 | 9% |
| 5 | 11% |
| 6 | 37% |
| 7 | 15% |
| 8 | 15% |
| 9 | 3% |
| 10 | 2% |
| other | 3% |

* * *

## Crystal structures (±5 kJ/mol per atom)

### K2MnN4
Space group P2_1/m (No. 11), 14 atoms in the conventional cell
Cell: a = 5.639 Å, b = 6.102 Å, c = 7.851 Å, β = 106.44 °
K ×2 at 0.3549 0.2500 0.3840; neighbours 8 N at 2.95–3.20 Å
K ×2 at 0.7130 0.2500 0.0053; neighbours 9 N at 2.77–3.25 Å
Mn ×2 at 0.1312 0.2500 0.7645; neighbours 4 N at 1.68 Å
N ×4 at 0.2623 0.0291 0.7012; neighbours 1 Mn at 1.68 Å, 4 K at 2.84–3.25 Å
N ×2 at 0.1963 0.2500 0.9882; neighbours 1 Mn at 1.69 Å, 5 K at 2.77–3.09 Å
N ×2 at 0.8218 0.2500 0.6740; neighbours 1 Mn at 1.69 Å, 4 K at 2.84–3.20 Å
Volume 129.6 Å³ per formula unit, formation energy 408 kJ/mol

---

### FePtSn
Space group P3m1 (No. 156), 12 atoms in the conventional cell
Cell: a = 3.988 Å, c = 15.779 Å
Fe ×1 at 0.0000 0.0000 0.2505; neighbours 3 Fe at 2.58 Å, 3 Pt at 2.63 Å, 6 Sn at 3.32–3.50 Å
Fe ×1 at 0.0000 0.0000 0.5724; neighbours 3 Fe at 2.57 Å, 3 Pt at 2.64 Å, 6 Sn at 3.35–3.49 Å
Fe ×1 at 0.3333 0.6667 0.1764; neighbours 2 Pt at 2.44–2.65 Å, 3 Fe at 2.58 Å, 3 Sn at 2.60 Å
Fe ×1 at 0.3333 0.6667 0.4995; neighbours 2 Pt at 2.43–2.66 Å, 3 Fe at 2.57 Å, 3 Sn at 2.64 Å
Sn ×1 at 0.0000 0.0000 0.9197; neighbours 6 Pt at 2.69 Å
Sn ×1 at 0.6667 0.3333 0.0993; neighbours 6 Fe at 2.60–3.32 Å, 3 Pt at 2.71 Å
Sn ×1 at 0.6667 0.3333 0.4180; neighbours 9 Fe at 2.64–3.50 Å, 3 Pt at 2.68 Å
Sn ×1 at 0.6667 0.3333 0.7390; neighbours 6 Pt at 2.67–2.73 Å, 3 Fe at 3.49 Å
Pt ×1 at 0.3333 0.6667 0.8316; neighbours 6 Sn at 2.69–2.73 Å, 2 Pt at 2.79–2.81 Å
Pt ×1 at 0.3333 0.6667 0.0087; neighbours 1 Fe at 2.65 Å, 6 Sn at 2.70 Å, 1 Pt at 2.79 Å
Pt ×1 at 0.3333 0.6667 0.3312; neighbours 5 Fe at 2.44–2.66 Å, 3 Sn at 2.68 Å
Pt ×1 at 0.3333 0.6667 0.6537; neighbours 4 Fe at 2.43–2.64 Å, 3 Sn at 2.67 Å, 1 Pt at 2.81 Å
Volume 54.3 Å³ per formula unit, formation energy -25 kJ/mol

---

### Li9Co7Cr12O48
Space group P1 (No. 1), 76 atoms in the conventional cell
Cell: a = 4.993 Å, b = 10.112 Å, c = 17.092 Å, α = 89.99 °, β = 89.87 °, γ = 89.79 °
Li: neighbours 6 O at 2.01–2.34 Å
Cr: neighbours 4 O at 1.61–1.73 Å
Co: neighbours 6 O at 1.98–2.13 Å
O: neighbours 1 Cr at 1.61–1.73 Å, 0 to 2 Co at 1.98–2.13 Å, 0 to 2 Li at 2.01–2.34 Å
Volume 862.9 Å³ per formula unit, formation energy -12768 kJ/mol

---

### KMnP
Space group P4/nmm (No. 129), 6 atoms in the conventional cell, origin choice 2
Cell: a = 4.264 Å, c = 7.581 Å
K ×2 at 0.7500 0.7500 0.3568; neighbours 5 P at 3.29–3.50 Å, 4 Mn at 3.44 Å, 8 K at 3.72–4.26 Å
Mn ×2 at 0.2500 0.7500 0.0000; neighbours 4 P at 2.54 Å, 4 Mn at 3.01 Å, 4 K at 3.44 Å
P ×2 at 0.7500 0.7500 0.8182; neighbours 4 Mn at 2.54 Å, 5 K at 3.29–3.50 Å
Volume 68.9 Å³ per formula unit, formation energy -175 kJ/mol

* * *

## Reaction energies between solids at 0 K

2 K3N + Y2Se3 → 3 K2Se + 2 YN
Formation energies (kJ/mol): K3N 186.0; Y2Se3 -1059.7; K2Se -370.7; YN -371.9.
ΔE = 3×(-370.7) + 2×(-371.9) − 2×(186.0) − 1×(-1059.7) ≈ -1168 ± 40 kJ/mol

2 LiI + ZnBr2 → 2 LiBr + ZnI2
Formation energies (kJ/mol): LiI -272.1; ZnBr2 -320.4; LiBr -344.7; ZnI2 -217.1.
ΔE = 2×(-344.7) + 1×(-217.1) − 2×(-272.1) − 1×(-320.4) ≈ -42 ± 5 kJ/mol

Rb2Te + BeBr2 → 2 RbBr + BeTe
Formation energies (kJ/mol): Rb2Te -339.5; BeBr2 -354.3; RbBr -388.6; BeTe -107.8.
ΔE = 2×(-388.6) + 1×(-107.8) − 1×(-339.5) − 1×(-354.3) ≈ -191 ± 17 kJ/mol

NdF3 + LuBr3 → NdBr3 + LuF3
Formation energies (kJ/mol): NdF3 -1699; LuBr3 -768; NdBr3 -842; LuF3 -1683.
ΔE = 1×(-842) + 1×(-1683) − 1×(-1699) − 1×(-768) = -58 ± 6 kJ/mol

4 LiF + HfBr4 → 4 LiBr + HfF4
Formation energies (kJ/mol): LiF -620; HfBr4 -709; LiBr -345; HfF4 -1941.
ΔE = 4×(-345) + 1×(-1941) − 4×(-620) − 1×(-709) = -132 ± 9 kJ/mol

3 Cs2S + 2 LaBr3 → 6 CsBr + La2S3
Formation energies (kJ/mol): Cs2S -361; LaBr3 -885; CsBr -400; La2S3 -1201.
ΔE = 6×(-400) + 1×(-1201) − 3×(-361) − 2×(-885) = -748 ± 40 kJ/mol

3 SrO + 2 ScF3 → 3 SrF2 + Sc2O3
Formation energies (kJ/mol): SrO -593.2; ScF3 -1652.7; SrF2 -1231.9; Sc2O3 -1922.5.
ΔE = 3×(-1231.9) + 1×(-1922.5) − 3×(-593.2) − 2×(-1652.7) ≈ -533 ± 20 kJ/mol

3 ZnSe + Lu2Te3 → 3 ZnTe + Lu2Se3
Formation energies (kJ/mol): ZnSe -178; Lu2Te3 -761; ZnTe -117; Lu2Se3 -1023.
ΔE = 3×(-117) + 1×(-1023) − 3×(-178) − 1×(-761) = -79 ± 30 kJ/mol

* * *

K3N + NdF3 = 3 KF + NdN   -496 ± 30 kJ/mol
2 Ag3N + 3 MgSe = 3 Ag2Se + Mg3N2   -318 ± 50 kJ/mol
3 Ag2O + 2 YN = 2 Ag3N + Y2O3   -438 ± 40 kJ/mol
6 KF + Al2Te3 = 3 K2Te + 2 AlF3   -378 ± 50 kJ/mol
CaO + CdBr2 = CaBr2 + CdO   12 ± 8 kJ/mol
3 RbI + ScCl3 = 3 RbCl + ScI3   142 ± 7 kJ/mol
4 LuI3 + 3 ZrTe2 = 2 Lu2Te3 + 3 ZrI4   105 ± 70 kJ/mol
2 Rb2S + ZrSe2 = 2 Rb2Se + ZrS2   -86 ± 30 kJ/mol
3 Ag2S + 2 AlBr3 = 6 AgBr + Al2S3   -118 ± 40 kJ/mol
3 BaBr2 + Gd2Te3 = 3 BaTe + 2 GdBr3   195 ± 40 kJ/mol